## Relaxed crystal structure (computed, ±0.7 kcal/mol per atom)

Li3Mo2P3O12
Space group R-3 (No. 148), 120 atoms in the conventional cell
Cell: a = 8.460 Å, c = 22.905 Å
Li ×18 at 0.6200 0.6396 0.7140
Mo ×6 at 0.6667 0.3333 0.6812
Mo ×6 at 0.0000 0.0000 0.8552
P ×18 at 0.3310 0.9589 0.9180
O ×18 at 0.2363 0.8208 0.9698
O ×18 at 0.2229 0.0596 0.9123
O ×18 at 0.5287 0.0933 0.9361
O ×18 at 0.1409 0.4635 0.8634
Volume 236.6 Å³ per formula unit, formation energy -1095 kcal/mol